## Crystal structures (calculated, machine-learned potential, ±0.7 kcal/mol per atom)

Ta
Space group P2/m (No. 10), 22 atoms in the conventional cell
Cell: a = 7.748 Å, b = 4.741 Å, c = 11.130 Å, β = 92.87 °
Ta ×2 at 0.1940 0.5000 0.0407
Ta ×2 at 0.8341 0.0000 0.5690
Ta ×2 at 0.4267 0.5000 0.8471
Ta ×2 at 0.9546 0.5000 0.2299
Ta ×2 at 0.8280 0.0000 0.3236
Ta ×2 at 0.5066 0.0000 0.6411
Ta ×2 at 0.2995 0.5000 0.3148
Ta ×2 at 0.7803 0.0000 0.8261
Ta ×1 at 0.5000 0.0000 0.0000
Ta ×2 at 0.8618 0.0000 0.0832
Ta ×1 at 0.0000 0.5000 0.5000
Ta ×2 at 0.3412 0.5000 0.5718
Volume 18.6 Å³ per formula unit, formation energy 6 kcal/mol

CsPbCl3
Space group Amm2 (No. 38), 20 atoms in the conventional cell
Cell: a = 5.698 Å, b = 10.932 Å, c = 10.932 Å
Cs ×2 at 0.0000 0.0000 0.9941
Cs ×2 at 0.0000 0.5000 0.9895
Pb ×4 at 0.5000 0.2506 0.2427
Cl ×4 at 0.5000 0.1854 0.4926
Cl ×4 at 0.0000 0.2500 0.7423
Cl ×2 at 0.5000 0.0000 0.8092
Cl ×2 at 0.5000 0.5000 0.6799
Volume 170.2 Å³ per formula unit, formation energy -194 kcal/mol

NaMgO3
Space group Pm-3m (No. 221), 5 atoms in the conventional cell
Cell: a = 3.997 Å
Na ×1 at 0.5000 0.5000 0.5000
Mg ×1 at 0.0000 0.0000 0.0000
O ×3 at 0.0000 0.0000 0.5000
Volume 63.8 Å³ per formula unit, formation energy -122 kcal/mol

VOF3
Space group P2_1/c (No. 14), 20 atoms in the conventional cell
Cell: a = 4.478 Å, b = 4.587 Å, c = 12.639 Å, β = 110.26 °
V ×4 at 0.1695 0.2903 0.1735
O ×4 at 0.0618 0.0349 0.3078
F ×4 at 0.1030 0.5456 0.4100
F ×4 at 0.6968 0.5684 0.9269
F ×4 at 0.4743 0.5743 0.7066
Volume 60.9 Å³ per formula unit, formation energy -299 kcal/mol


## Crystal structures (±0.05 eV/atom)

### Eu3Pt4P4
Space group C2/m (No. 12), 22 atoms in the conventional cell
Cell: a = 18.920 Å, b = 4.039 Å, c = 6.855 Å, β = 110.92 °
Eu ×4 at 0.2494 0.5000 0.7547
Eu ×2 at 0.0000 0.5000 0.5000
P ×4 at 0.3710 0.0000 0.6999
P ×4 at 0.3784 0.5000 0.2092
Pt ×4 at 0.3736 0.0000 0.0366
Pt ×4 at 0.3735 0.5000 0.5433
Volume 244.7 Å³ per formula unit, formation energy -0.828 eV/atom

### TbRuB2
Space group Pnma (No. 62), 16 atoms in the conventional cell
Cell: a = 5.890 Å, b = 5.301 Å, c = 6.337 Å
Tb ×4 at 0.5105 0.7500 0.1619
B ×8 at 0.8704 0.5842 0.9618
Ru ×4 at 0.6836 0.7500 0.6842
Volume 49.5 Å³ per formula unit, formation energy -0.599 eV/atom

### MgZn7O8
Space group P3m1 (No. 156), 16 atoms in the conventional cell
Cell: a = 6.488 Å, c = 5.170 Å
Mg ×1 at 0.0000 0.0000 0.4986
Zn ×3 at 0.4993 0.9987 0.4968
Zn ×3 at 0.1667 0.8333 0.9991
Zn ×1 at 0.6667 0.3333 0.9975
O ×1 at 0.0000 0.0000 0.8792
O ×1 at 0.6667 0.3333 0.3810
O ×3 at 0.0002 0.5001 0.8806
O ×3 at 0.1655 0.8345 0.3820
Volume 188.5 Å³ per formula unit, formation energy -1.974 eV/atom

### LuGaO3
Space group P6_3cm (No. 185), 30 atoms in the conventional cell
Cell: a = 5.919 Å, c = 11.580 Å
Lu ×4 at 0.6667 0.3333 0.7319
Lu ×2 at 0.0000 0.0000 0.7735
Ga ×6 at 0.6659 0.6659 0.9989
O ×6 at 0.6948 0.6948 0.1621
O ×6 at 0.6389 0.6389 0.8368
O ×4 at 0.6667 0.3333 0.5186
O ×2 at 0.0000 0.0000 0.9753
Volume 58.6 Å³ per formula unit, formation energy -3.146 eV/atom
Same arrangement of atoms: ScFeO3, ScGaO3, YInO3, EuInO3

### Gd10S19
Space group P4_2/n (No. 86), 58 atoms in the conventional cell, origin choice 2
Cell: a = 8.677 Å, c = 15.738 Å
Gd ×8 at 0.5552 0.8551 0.3970
Gd ×4 at 0.2500 0.7500 0.1142
Gd ×8 at 0.1512 0.0406 0.3777
S ×8 at 0.5490 0.8480 0.5733
S ×8 at 0.9469 0.6482 0.0616
S ×8 at 0.1178 0.5745 0.2497
S ×4 at 0.2500 0.7500 0.9346
S ×8 at 0.6961 0.0263 0.2503
S ×2 at 0.7500 0.7500 0.7500
Volume 592.5 Å³ per formula unit, formation energy -2.100 eV/atom
Same arrangement of atoms: Ce10S19, Pr10S19, Sm10S19, La10Se19

### Mg2SmSb2
Space group P-3m1 (No. 164), 5 atoms in the conventional cell
Cell: a = 4.678 Å, c = 7.664 Å
Sm ×1 at 0.0000 0.0000 0.0000
Mg ×2 at 0.3333 0.6667 0.3693
Sb ×2 at 0.3333 0.6667 0.7472
Volume 145.3 Å³ per formula unit, formation energy -0.887 eV/atom
Same arrangement of atoms: EuMn2P2, CaAl2Si2, EuCd2Sb2, UCu2As2

### Bi
Space group Im-3m (No. 229), 2 atoms in the conventional cell
Cell: a = 3.927 Å
Bi ×2 at 0.0000 0.0000 0.0000
Volume 30.3 Å³ per formula unit, formation energy 0.120 eV/atom
Same arrangement of atoms: K, Sn, Al, In

### BaTi2O5
Space group C2 (No. 5), 48 atoms in the conventional cell
Cell: a = 16.843 Å, b = 3.926 Å, c = 9.362 Å, β = 103.12 °
Ba ×4 at 0.1308 0.4986 0.4818
Ba ×2 at 0.0000 0.4962 0.0000
Ti ×4 at 0.4606 0.5287 0.2892
Ti ×4 at 0.3337 0.4902 0.8058
Ti ×4 at 0.2927 0.4857 0.1276
O ×4 at 0.2888 0.4929 0.6220
O ×4 at 0.2650 0.9881 0.1014
O ×4 at 0.1747 0.4892 0.1619
O ×4 at 0.3469 0.4903 0.3161
O ×2 at 0.5000 0.4838 0.5000
O ×4 at 0.4638 0.9797 0.2897
O ×4 at 0.0572 0.9838 0.2114
O ×4 at 0.3911 0.4904 0.0724
Volume 100.5 Å³ per formula unit, formation energy -3.396 eV/atom